# V2H polymorphs (calculated, from a machine-learned potential, ±7 meV/atom)

a) C2/m, 29.1 Å³ per formula unit, energy above the lowest 0 meV/atom; a = 4.435 Å, b = 2.958 Å, c = 4.465 Å, β = 96.8 °
   V (0.771, 0.000, 0.234): 3 H at 1.79–2.09 Å, 8 V at 2.55–2.82 Å
   H (0.500, 0.000, 0.500): 6 V at 1.79–2.09 Å
b) I4_1/amd, 29.1 Å³ per formula unit, energy above the lowest 0 meV/atom; a = 5.915 Å, c = 6.652 Å; origin choice 2
   V (0.752, 0.750, 0.982): 3 H at 1.78–2.09 Å, 8 V at 2.54–2.82 Å
   H (0.250, 0.750, 0.250): 6 V at 1.78–2.09 Å